Relaxed crystal structures (calculated, ±0.03 eV/atom)

### Cu2C2PSO13
Space group P-1 (No. 2), 38 atoms in the conventional cell
Cell: a = 6.230 Å, b = 7.945 Å, c = 11.109 Å, α = 82.98 °, β = 83.86 °, γ = 89.28 °
Cu ×1 at 0.0000 0.5000 0.0000; neighbours 4 O at 1.82 Å
Cu ×1 at 0.5000 0.5000 0.0000; neighbours 4 O at 1.82 Å
Cu ×2 at 0.2877 0.7097 0.7869; neighbours 5 O at 1.90–2.09 Å
P ×2 at 0.7596 0.2001 0.9702; neighbours 3 O at 1.50–1.55 Å, 1 C at 1.76 Å
C ×2 at 0.7786 0.0438 0.8706; neighbours 1 C at 1.21 Å, 1 P at 1.76 Å
C ×2 at 0.7870 0.9299 0.8073; neighbours 1 C at 1.21 Å, 1 S at 1.71 Å
S ×2 at 0.8007 0.7670 0.7199; neighbours 3 O at 1.42–1.47 Å, 1 C at 1.71 Å
O ×2 at 0.5617 0.3054 0.9330; neighbours 1 P at 1.55 Å, 1 Cu at 1.82 Å
O ×2 at 0.9708 0.3030 0.9352; neighbours 1 P at 1.55 Å, 1 Cu at 1.82 Å
O ×2 at 0.7341 0.1127 0.0982; neighbours 1 P at 1.50 Å, 1 Cu at 2.01 Å
O ×2 at 0.9854 0.6640 0.7566; neighbours 1 S at 1.47 Å, 1 Cu at 1.99 Å
O ×2 at 0.6051 0.6660 0.7613; neighbours 1 S at 1.47 Å, 1 Cu at 2.00 Å
O ×2 at 0.8191 0.8386 0.5955; neighbours 1 S at 1.42 Å
O ×2 at 0.2661 0.5241 0.9127; neighbours 3 Cu at 1.83–1.90 Å
O ×2 at 0.3431 0.8541 0.5382; neighbours 1 O at 1.21 Å
O ×2 at 0.3126 0.8992 0.6384; neighbours 1 O at 1.21 Å, 1 Cu at 2.09 Å
O ×2 at 0.8456 0.3171 0.6466; neighbours 1 O at 1.21 Å
O ×2 at 0.3233 0.2396 0.7111; neighbours 1 O at 1.21 Å
O ×2 at 0.3250 0.3833 0.6614; neighbours 1 O at 1.21 Å
O ×2 at 0.8036 0.4306 0.5703; neighbours 1 O at 1.21 Å
Volume 271.3 Å³ per formula unit, formation energy -0.572 eV/atom

---

### Sr2CuCO5
Space group P1 (No. 1), 9 atoms in the conventional cell
Cell: a = 3.885 Å, b = 3.885 Å, c = 7.652 Å, α = 90.42 °, β = 90.42 °, γ = 90.45 °
Sr ×1 at 0.4819 0.5118 0.7816; neighbours 9 O at 2.49–3.33 Å
Sr ×1 at 0.4896 0.5200 0.2186; neighbours 9 O at 2.49–3.32 Å
Cu ×1 at 0.9848 0.0175 0.0001; neighbours 4 O at 1.94 Å
C ×1 at 0.0313 0.9804 0.4999; neighbours 3 O at 1.28 Å
O ×1 at 0.9869 0.5186 0.0004; neighbours 2 Cu at 1.94 Å, 4 Sr at 2.56 Å
O ×1 at 0.4838 0.0149 0.9997; neighbours 2 Cu at 1.94 Å, 4 Sr at 2.56 Å
O ×1 at 0.2640 0.7487 0.5002; neighbours 1 C at 1.28 Å, 2 Sr at 2.49 Å
O ×1 at 0.9144 0.0899 0.3523; neighbours 1 C at 1.29 Å, 4 Sr at 2.57–3.32 Å
O ×1 at 0.9213 0.0982 0.6472; neighbours 1 C at 1.29 Å, 4 Sr at 2.57–3.33 Å
Volume 115.5 Å³ per formula unit, formation energy -2.272 eV/atom

---

### Sr8Cu11Y4CO28
Space group Amm2 (No. 38), 104 atoms in the conventional cell
Cell: a = 3.828 Å, b = 22.340 Å, c = 15.085 Å
Sr ×4 at 0.0000 0.0938 0.8859; neighbours 10 O at 2.60–3.00 Å
Sr ×4 at 0.0000 0.9063 0.1169; neighbours 10 O at 2.60–3.11 Å
Sr ×4 at 0.0000 0.0868 0.6542; neighbours 9 O at 2.59–3.11 Å
Sr ×4 at 0.0000 0.9077 0.3481; neighbours 9 O at 2.59–2.95 Å
Y ×4 at 0.0000 0.7550 0.3742; neighbours 8 O at 2.31–2.46 Å
Y ×4 at 0.0000 0.2413 0.6226; neighbours 8 O at 2.28–2.52 Å
Cu ×4 at 0.5000 0.6830 0.5002; neighbours 5 O at 1.90–2.22 Å
Cu ×4 at 0.5000 0.1675 0.4979; neighbours 4 O at 1.91–1.93 Å
Cu ×2 at 0.5000 0.0000 0.0023; neighbours 4 O at 1.86–1.91 Å
Cu ×4 at 0.5000 0.1760 0.7532; neighbours 5 O at 1.91–2.12 Å
Cu ×4 at 0.5000 0.8207 0.2436; neighbours 5 O at 1.90–2.17 Å
Cu ×2 at 0.5000 0.0000 0.7725; neighbours 4 O at 1.83–1.92 Å
Cu ×2 at 0.5000 0.0000 0.2345; neighbours 4 O at 1.84–1.92 Å
C ×2 at 0.5000 0.0000 0.4986; neighbours 3 O at 1.29–1.30 Å
O ×4 at 0.5000 0.1681 0.6245; neighbours 2 Cu at 1.91–1.95 Å, 2 Y at 2.52 Å, 2 Sr at 2.68 Å
O ×4 at 0.5000 0.8239 0.3718; neighbours 2 Cu at 1.91–1.93 Å, 2 Y at 2.46 Å, 2 Sr at 2.70 Å
O ×4 at 0.5000 0.6973 0.3756; neighbours 2 Cu at 1.91 Å, 2 Y at 2.31 Å, 2 Sr at 3.00 Å
O ×4 at 0.5000 0.2966 0.6228; neighbours 2 Cu at 1.90 Å, 2 Y at 2.28 Å, 2 Sr at 3.11 Å
O ×2 at 0.0000 0.0000 0.7675; neighbours 2 Cu at 1.92 Å, 4 Sr at 2.59–2.75 Å
O ×2 at 0.0000 0.0000 0.2444; neighbours 2 Cu at 1.92 Å, 4 Sr at 2.59–2.84 Å
O ×4 at 0.5000 0.0818 0.7696; neighbours 2 Cu at 1.83–2.12 Å, 4 Sr at 2.59–2.61 Å
O ×4 at 0.5000 0.9175 0.2319; neighbours 2 Cu at 1.84–2.17 Å, 4 Sr at 2.60 Å
O ×4 at 0.0000 0.6910 0.5001; neighbours 2 Cu at 1.92 Å, 2 Y at 2.38 Å, 2 Sr at 2.77–2.80 Å
O ×4 at 0.5000 0.5835 0.5017; neighbours 2 Cu at 1.86–2.22 Å, 4 Sr at 2.60 Å
O ×4 at 0.0000 0.1775 0.4974; neighbours 2 Cu at 1.93 Å, 2 Y at 2.36–2.39 Å, 2 Sr at 2.95–3.11 Å
O ×4 at 0.0000 0.1852 0.7519; neighbours 2 Cu at 1.93 Å, 2 Y at 2.32–2.42 Å, 2 Sr at 2.65–2.87 Å
O ×4 at 0.0000 0.8127 0.2446; neighbours 2 Cu at 1.92 Å, 2 Y at 2.34–2.44 Å, 2 Sr at 2.64–2.84 Å
O ×2 at 0.0000 0.0000 0.0040; neighbours 2 Cu at 1.91 Å, 4 Sr at 2.70–2.75 Å
O ×4 at 0.5000 0.0500 0.4564; neighbours 1 C at 1.29 Å, 2 Sr at 2.69 Å
O ×2 at 0.5000 0.0000 0.5848; neighbours 1 C at 1.30 Å, 4 Sr at 2.92 Å
Volume 645.1 Å³ per formula unit, formation energy -2.212 eV/atom

---

### Zn3Cu2C2O12
Space group P2_1 (No. 4), 38 atoms in the conventional cell
Cell: a = 5.273 Å, b = 6.066 Å, c = 13.193 Å, β = 92.01 °
Zn ×2 at 0.8704 0.2652 0.8546; neighbours 4 O at 1.93–2.09 Å
Zn ×2 at 0.6319 0.0122 0.2567; neighbours 5 O at 1.98–2.22 Å
Zn ×2 at 0.8310 0.3657 0.5791; neighbours 5 O at 1.96–2.31 Å
Cu ×2 at 0.8626 0.7633 0.7663; neighbours 4 O at 1.81–1.85 Å
Cu ×2 at 0.3574 0.9974 0.7694; neighbours 4 O at 1.76–1.87 Å
C ×2 at 0.4336 0.7268 0.9776; neighbours 3 O at 1.24–1.39 Å
C ×2 at 0.2927 0.2259 0.5536; neighbours 3 O at 1.25–1.31 Å
O ×2 at 0.5220 0.2102 0.5336; neighbours 1 C at 1.25 Å, 1 Zn at 1.96 Å
O ×2 at 0.5231 0.7162 0.8916; neighbours 1 C at 1.25 Å
O ×2 at 0.4761 0.2363 0.8471; neighbours 1 O at 1.45 Å, 1 Cu at 1.87 Å, 2 Zn at 2.09–2.22 Å
O ×2 at 0.0494 0.5363 0.8214; neighbours 1 Cu at 1.83 Å, 2 Zn at 1.95–2.01 Å
O ×2 at 0.9588 0.4959 0.1804; neighbours 2 Cu at 1.82 Å, 1 Zn at 1.93 Å
O ×2 at 0.2076 0.3297 0.6326; neighbours 1 C at 1.31 Å, 2 Zn at 2.00–2.10 Å
O ×2 at 0.2927 0.8008 0.6735; neighbours 1 Cu at 1.76 Å, 1 Zn at 2.01 Å
O ×2 at 0.6269 0.7344 0.0525; neighbours 1 C at 1.39 Å, 1 O at 1.45 Å
O ×2 at 0.7340 0.5005 0.7159; neighbours 1 Cu at 1.85 Å, 2 Zn at 1.98–2.06 Å
O ×2 at 0.3480 0.4598 0.2968; neighbours 2 Cu at 1.81 Å
O ×2 at 0.2096 0.7327 0.0020; neighbours 1 C at 1.24 Å, 1 Zn at 1.96 Å
O ×2 at 0.1119 0.1403 0.4980; neighbours 1 C at 1.29 Å, 2 Zn at 1.98–2.31 Å
Volume 210.9 Å³ per formula unit, formation energy -0.979 eV/atom


Relaxed crystal structures (±0.05 eV per atom)

DyC2
Space group I4/mmm (No. 139), 6 atoms in the conventional cell
Cell: a = 3.643 Å, c = 6.164 Å
Dy ×2 at 0.0000 0.0000 0.0000; neighbours 10 C at 2.43–2.66 Å, 12 Dy at 3.64–4.02 Å
C ×4 at 0.5000 0.5000 0.8949; neighbours 1 C at 1.30 Å, 5 Dy at 2.43–2.66 Å
Volume 40.9 Å³ per formula unit, formation energy -1.05 eV per formula unit

Dy2C
Space group R-3m (No. 166), 9 atoms in the conventional cell
Cell: a = 3.558 Å, c = 18.094 Å
Dy ×6 at 0.3333 0.6667 0.9256; neighbours 3 C at 2.46 Å, 12 Dy at 3.39–3.92 Å
C ×3 at 0.0000 0.0000 0.0000; neighbours 6 Dy at 2.46 Å
Volume 66.1 Å³ per formula unit, formation energy -1.20 eV per formula unit

DyErC4
Space group P4/mmm (No. 123), 6 atoms in the conventional cell
Cell: a = 3.620 Å, c = 6.136 Å
Dy ×1 at 0.5000 0.5000 0.0000; neighbours 10 C at 2.42–2.64 Å, 4 Dy at 3.62 Å, 8 Er at 4.00 Å
Er ×1 at 0.0000 0.0000 0.5000; neighbours 10 C at 2.42–2.64 Å, 4 Er at 3.62 Å, 8 Dy at 4.00 Å
C ×2 at 0.5000 0.5000 0.6056; neighbours 1 C at 1.30 Å, 1 Dy at 2.42 Å, 4 Er at 2.64 Å
C ×2 at 0.0000 0.0000 0.1057; neighbours 1 C at 1.30 Å, 1 Er at 2.42 Å, 4 Dy at 2.64 Å
Volume 80.4 Å³ per formula unit, formation energy -2.13 eV per formula unit